Relaxed crystal structure (computed, ±0.03 eV per atom)

Mo2WSe6
Space group P3m1 (No. 156), 9 atoms in the conventional cell
Cell: a = 3.275 Å, c = 28.533 Å
Mo ×1 at 0.3333 0.6667 0.1207
Mo ×1 at 0.6667 0.3333 0.3469
W ×1 at 0.3333 0.6667 0.5734
Se ×1 at 0.3333 0.6667 0.4052
Se ×1 at 0.6667 0.3333 0.0624
Se ×1 at 0.6667 0.3333 0.5147
Se ×1 at 0.6667 0.3333 0.1791
Se ×1 at 0.6667 0.3333 0.6319
Se ×1 at 0.3333 0.6667 0.2885
Volume 265.1 Å³ per formula unit, formation energy −6.24 eV per formula unit


Relaxed crystal structures (±1.2 kcal/mol per atom)

SmAg2Ge2
Space group I4/mmm (No. 139), 10 atoms in the conventional cell
Cell: a = 4.216 Å, c = 10.971 Å
Sm ×2 at 0.5000 0.5000 0.5000; neighbours 8 Ge at 3.21 Å, 8 Ag at 3.46 Å, 4 Sm at 4.22 Å
Ag ×4 at 0.5000 0.0000 0.2500; neighbours 4 Ge at 2.61 Å, 4 Ag at 2.98 Å, 4 Sm at 3.46 Å
Ge ×4 at 0.0000 0.0000 0.3905; neighbours 1 Ge at 2.40 Å, 4 Ag at 2.61 Å, 4 Sm at 3.21 Å
Volume 97.5 Å³ per formula unit, formation energy −52 kcal/mol

TcP3
Space group Pnma (No. 62), 16 atoms in the conventional cell
Cell: a = 15.326 Å, b = 3.082 Å, c = 5.135 Å
Tc ×4 at 0.6502 0.2500 0.3498; neighbours 6 P at 2.34–2.44 Å, 2 Tc at 3.08 Å
P ×4 at 0.7930 0.2500 0.5217; neighbours 1 P at 2.22 Å, 3 Tc at 2.36–2.44 Å
P ×4 at 0.0126 0.2500 0.3528; neighbours 3 P at 2.19 Å, 1 Tc at 2.35 Å
P ×4 at 0.3816 0.2500 0.3198; neighbours 2 P at 2.19–2.22 Å, 2 Tc at 2.34 Å
Volume 60.6 Å³ per formula unit, formation energy −47 kcal/mol

Mg5Si9
Space group P1 (No. 1), 28 atoms in the conventional cell
Cell: a = 5.805 Å, b = 7.449 Å, c = 13.555 Å, α = 90.64 °, β = 99.42 °, γ = 112.33 °
Mg ×1 at 0.9586 0.4447 0.2930; neighbours 6 Si at 2.74–3.10 Å, 2 Mg at 3.00–3.41 Å
Mg ×1 at 0.0886 0.9353 0.5679; neighbours 5 Si at 2.62–2.86 Å, 5 Mg at 3.04–3.38 Å
Mg ×1 at 0.6429 0.1222 0.5035; neighbours 4 Si at 2.70–2.83 Å, 6 Mg at 3.21–3.45 Å
Mg ×1 at 0.5745 0.7551 0.6348; neighbours 7 Si at 2.67–2.97 Å, 5 Mg at 3.01–3.24 Å
Mg ×1 at 0.6332 0.6894 0.4051; neighbours 6 Si at 2.62–3.14 Å, 4 Mg at 3.09–3.45 Å
Mg ×1 at 0.2774 0.3607 0.5238; neighbours 4 Si at 2.74–2.90 Å, 5 Mg at 3.01–3.39 Å
Mg ×1 at 0.8229 0.4933 0.0425; neighbours 6 Si at 2.57–2.99 Å, 3 Mg at 3.17–3.47 Å
Mg ×1 at 0.9931 0.1674 0.1394; neighbours 6 Si at 2.66–3.13 Å, 3 Mg at 3.00–3.17 Å
Mg ×1 at 0.4766 0.8469 0.8423; neighbours 7 Si at 2.71–3.05 Å, 2 Mg at 3.08–3.22 Å
Mg ×1 at 0.1926 0.9669 0.0011; neighbours 5 Si at 2.66–2.90 Å, 3 Mg at 3.01–3.47 Å
Si ×1 at 0.4225 0.4408 0.8870; neighbours 4 Si at 2.35–2.42 Å, 2 Mg at 2.77–3.00 Å
Si ×1 at 0.5406 0.2229 0.1507; neighbours 2 Si at 2.36–2.40 Å, 5 Mg at 2.69–3.02 Å
Si ×1 at 0.9513 0.1340 0.6906; neighbours 3 Si at 2.39–2.42 Å, 3 Mg at 2.62–2.84 Å
Si ×1 at 0.1688 0.8937 0.3290; neighbours 4 Si at 2.37–2.44 Å, 1 Mg at 3.10 Å
Si ×1 at 0.5245 0.0997 0.6958; neighbours 2 Si at 2.35–2.41 Å, 4 Mg at 2.66–2.82 Å
Si ×1 at 0.5571 0.9842 0.2619; neighbours 4 Si at 2.36–2.43 Å, 2 Mg at 3.05–3.13 Å
Si ×1 at 0.9475 0.6006 0.7323; neighbours 4 Si at 2.38–2.43 Å, 2 Mg at 2.96–3.03 Å
Si ×1 at 0.5367 0.6961 0.1709; neighbours 4 Si at 2.33–2.42 Å, 1 Mg at 3.14 Å
Si ×1 at 0.9754 0.9026 0.8087; neighbours 2 Si at 2.39 Å, 4 Mg at 2.66–3.05 Å
Si ×1 at 0.9438 0.0718 0.3833; neighbours 2 Si at 2.37–2.41 Å, 5 Mg at 2.70–3.03 Å
Si ×1 at 0.9638 0.8048 0.1596; neighbours 2 Si at 2.33–2.37 Å, 3 Mg at 2.57–2.76 Å
Si ×1 at 0.0473 0.2918 0.9519; neighbours 3 Si at 2.36–2.53 Å, 3 Mg at 2.73–2.90 Å
Si ×1 at 0.2564 0.4674 0.7204; neighbours 3 Si at 2.35–2.42 Å, 3 Mg at 2.67–2.97 Å
Si ×1 at 0.4174 0.4132 0.2590; neighbours 2 Si at 2.36–2.40 Å, 4 Mg at 2.62–3.02 Å
Si ×1 at 0.7315 0.3416 0.8286; neighbours 4 Si at 2.35–2.42 Å, 1 Mg at 2.99 Å
Si ×1 at 0.3319 0.6452 0.0016; neighbours 3 Si at 2.36–2.53 Å, 3 Mg at 2.71–2.89 Å
Si ×1 at 0.1973 0.6857 0.4640; neighbours 2 Si at 2.44–2.54 Å, 5 Mg at 2.64–2.81 Å
Si ×1 at 0.8254 0.5220 0.5518; neighbours 2 Si at 2.43–2.54 Å, 5 Mg at 2.67–2.97 Å
Volume 266.6 Å³ per formula unit, formation energy 46 kcal/mol

LiCoPO4
Space group Pna2_1 (No. 33), 28 atoms in the conventional cell
Cell: a = 6.325 Å, b = 8.589 Å, c = 5.197 Å
Li ×4 at 0.9896 0.2202 0.7339; neighbours 4 O at 2.03–2.11 Å
Co ×4 at 0.1943 0.5375 0.7293; neighbours 5 O at 2.00–2.13 Å
P ×4 at 0.2033 0.8887 0.7205; neighbours 4 O at 1.52–1.55 Å
O ×4 at 0.0058 0.9863 0.6824; neighbours 1 P at 1.52 Å, 1 Co at 2.00 Å, 1 Li at 2.03 Å
O ×4 at 0.2822 0.8334 0.4531; neighbours 1 P at 1.55 Å, 2 Li at 2.08–2.11 Å, 1 Co at 2.11 Å
O ×4 at 0.1645 0.7468 0.8942; neighbours 1 P at 1.54 Å, 1 Co at 2.00 Å, 1 Li at 2.04 Å
O ×4 at 0.3744 0.9931 0.8476; neighbours 1 P at 1.55 Å, 2 Co at 2.07–2.13 Å
Volume 70.6 Å³ per formula unit, formation energy −364 kcal/mol